# Relaxed crystal structure (computed, from a machine-learned potential, ±0.05 eV/atom)

YbEu
Space group Cmmm (No. 65), 4 atoms in the conventional cell
Cell: a = 4.430 Å, b = 6.175 Å, c = 6.179 Å
Yb ×2 at 0.5000 0.0000 0.5000; neighbours 6 Yb at 3.80–4.43 Å, 8 Eu at 3.80–4.37 Å
Eu ×2 at 0.0000 0.0000 0.0000; neighbours 6 Eu at 3.80–4.43 Å, 8 Yb at 3.80–4.37 Å
Volume 84.5 Å³ per formula unit, formation energy 0.005 eV/atom

# Relaxed crystal structure (±0.05 eV per atom)

Ce2Au
Space group Pnma (No. 62), 12 atoms in the conventional cell
Cell: a = 7.217 Å, b = 5.079 Å, c = 9.305 Å
Ce ×4 at 0.3407 0.2500 0.4126
Ce ×4 at 0.9981 0.2500 0.6799
Au ×4 at 0.7587 0.2500 0.4072
Volume 85.3 Å³ per formula unit, formation energy -1.54 eV per formula unit